# Crystal structures (computed, ±0.03 eV/atom)

MgCoMn3O8
Space group C2/m (No. 12), 26 atoms in the conventional cell
Cell: a = 10.052 Å, b = 5.613 Å, c = 5.771 Å, β = 122.66 °
Mg ×2 at 0.5000 0.5000 0.0000
Mn ×4 at 0.7500 0.7500 0.5000
Mn ×2 at 0.5000 0.0000 0.5000
Co ×2 at 0.5000 0.5000 0.5000
O ×8 at 0.5243 0.2531 0.2978
O ×4 at 0.7426 0.5000 0.2744
O ×4 at 0.7719 0.0000 0.3008
Volume 137.1 Å³ per formula unit, formation energy -1.944 eV/atom

CaZrSi2O7
Space group C2 (No. 5), 22 atoms in the conventional cell
Cell: a = 6.830 Å, b = 8.646 Å, c = 4.667 Å, β = 101.46 °
Ca ×2 at 0.0000 0.2929 0.0000
Zr ×2 at 0.0000 0.6847 0.0000
Si ×4 at 0.2867 0.5074 0.5811
O ×4 at 0.2348 0.6469 0.7873
O ×4 at 0.3092 0.3460 0.7632
O ×2 at 0.0000 0.0600 0.5000
O ×4 at 0.8756 0.5005 0.7204
Volume 135.0 Å³ per formula unit, formation energy -3.464 eV/atom